Crystal structure (computed, ±0.07 eV/atom)

LiPu3
Space group Cm (No. 8), 8 atoms in the conventional cell
Cell: a = 8.457 Å, b = 4.909 Å, c = 4.875 Å, β = 124.59 °
Li ×2 at 0.2535 0.5000 0.2490
Pu ×2 at 0.5045 0.5000 0.9969
Pu ×2 at 0.0022 0.5000 0.4997
Pu ×2 at 0.7395 0.5000 0.7544
Volume 83.3 Å³ per formula unit, formation energy 0.205 eV/atom